# W2TeSe2S polymorphs (computed, ±4 kJ/mol)

A) P3m1, 169.0 Å³ per formula unit, energy above the lowest 0.0 kJ/mol
   Te: 3 W at 2.69 Å, 6 Te at 3.30 Å
   W: 0 to 6 S at 2.44 Å, 0 to 6 Se at 2.53 Å, 0 to 6 Te at 2.69 Å, 0 to 6 W at 3.30 Å
   Se: 3 W at 2.53 Å
   S: 3 W at 2.44 Å
B) P3m1, 165.5 Å³ per formula unit, energy above the lowest 1.2 kJ/mol
   Te: 3 W at 2.68 Å, 6 Te at 3.30 Å
   W: 0 to 6 S at 2.44 Å, 0 to 6 Se at 2.53 Å, 0 to 6 Te at 2.68 Å, 0 to 6 W at 3.30 Å
   Se: 3 W at 2.53 Å
   S: 3 W at 2.44 Å
C) P3m1, 169.5 Å³ per formula unit, energy above the lowest 0.2 kJ/mol
   Te: 3 W at 2.69 Å, 6 Te at 3.30 Å
   W: 0 to 6 S at 2.44 Å, 0 to 6 Te at 2.69 Å, 0 to 6 W at 3.30 Å, 0 to 6 Se at 2.53 Å
   Se: 3 W at 2.53 Å
   S: 3 W at 2.44 Å
D) P3m1, 163.8 Å³ per formula unit, energy above the lowest 1.4 kJ/mol
   Te: 3 W at 2.68 Å, 6 Te at 3.30 Å
   W: 0 to 6 Se at 2.53 Å, 0 to 6 S at 2.44 Å, 0 to 6 Te at 2.68 Å, 0 to 6 W at 3.30 Å
   Se: 3 W at 2.53 Å
   S: 3 W at 2.44 Å

---

# W2TeO8 polymorphs (±7 meV/atom)

a) P1, 155.3 Å³ per formula unit, relative energy 23 meV/atom; a = 5.040 Å, b = 5.634 Å, c = 6.274 Å, α = 69.1 °, β = 70.2 °, γ = 89.7 °
   Te: 4 O at 1.91–2.14 Å
   W: 6 O at 1.71–2.29 Å
   O: 1 to 2 W at 1.71–2.29 Å, 0 to 1 Te at 1.91–2.14 Å
b) P2/c, 143.9 Å³ per formula unit, relative energy 0 meV/atom; a = 5.198 Å, b = 5.535 Å, c = 10.640 Å, β = 109.9 °
   Te: 4 O at 1.88–2.13 Å
   W: 6 O at 1.80–2.17 Å
   O: 1 to 2 W at 1.80–2.17 Å, 0 to 1 Te at 1.88–2.13 Å

---

# Relaxed crystal structures (±0.7 kcal/mol per atom)

MoW3Te2Se4S2
Space group P3m1 (No. 156), 12 atoms in the conventional cell
Cell: a = 3.303 Å, c = 35.275 Å
Te ×1 at 0.6667 0.3333 0.4108; neighbours 3 W at 2.69 Å, 6 Te at 3.30 Å
Te ×1 at 0.6667 0.3333 0.5181; neighbours 3 W at 2.69 Å, 6 Te at 3.30 Å
Mo ×1 at 0.6667 0.3333 0.2783; neighbours 6 S at 2.44 Å
W ×1 at 0.3333 0.6667 0.1017; neighbours 6 Se at 2.53 Å
W ×1 at 0.3333 0.6667 0.4645; neighbours 6 Te at 2.69 Å, 6 W at 3.30 Å
W ×1 at 0.6667 0.3333 0.6585; neighbours 6 Se at 2.53 Å
Se ×1 at 0.3333 0.6667 0.7056; neighbours 3 W at 2.53 Å
Se ×1 at 0.6667 0.3333 0.0546; neighbours 3 W at 2.53 Å
Se ×1 at 0.6667 0.3333 0.1488; neighbours 3 W at 2.53 Å
Se ×1 at 0.3333 0.6667 0.6113; neighbours 3 W at 2.53 Å
S ×1 at 0.3333 0.6667 0.3212; neighbours 3 Mo at 2.44 Å
S ×1 at 0.3333 0.6667 0.2353; neighbours 3 Mo at 2.44 Å
Volume 333.2 Å³ per formula unit, formation energy −146 kcal/mol

---

MoWTeSeS2
Space group P3m1 (No. 156), 12 atoms in the conventional cell
Cell: a = 3.263 Å, c = 35.302 Å
Te ×1 at 0.3333 0.6667 0.4103; neighbours 3 Mo at 2.68 Å, 6 Te at 3.26 Å
Te ×1 at 0.3333 0.6667 0.5181; neighbours 3 Mo at 2.68 Å, 6 Te at 3.26 Å
Mo ×1 at 0.0000 0.0000 0.1040; neighbours 6 S at 2.42 Å
Mo ×1 at 0.0000 0.0000 0.4642; neighbours 6 Te at 2.68 Å, 6 Mo at 3.26 Å
W ×1 at 0.3333 0.6667 0.2756; neighbours 6 S at 2.43 Å
W ×1 at 0.3333 0.6667 0.6592; neighbours 6 Se at 2.52 Å
Se ×1 at 0.0000 0.0000 0.7066; neighbours 3 W at 2.52 Å
Se ×1 at 0.0000 0.0000 0.6116; neighbours 3 W at 2.52 Å
S ×1 at 0.0000 0.0000 0.3190; neighbours 3 W at 2.43 Å
S ×1 at 0.3333 0.6667 0.0608; neighbours 3 Mo at 2.42 Å
S ×1 at 0.3333 0.6667 0.1473; neighbours 3 Mo at 2.43 Å
S ×1 at 0.0000 0.0000 0.2322; neighbours 3 W at 2.43 Å
Volume 162.7 Å³ per formula unit, formation energy −87 kcal/mol

---

Mo3WTe2Se4S2
Space group P3m1 (No. 156), 12 atoms in the conventional cell
Cell: a = 3.299 Å, c = 34.535 Å
Te ×1 at 0.0000 0.0000 0.0416; neighbours 3 Mo at 2.68 Å, 6 Te at 3.30 Å
Te ×1 at 0.0000 0.0000 0.1508; neighbours 3 Mo at 2.68 Å, 6 Te at 3.30 Å
Mo ×1 at 0.6667 0.3333 0.0961; neighbours 6 Te at 2.68 Å, 6 Mo at 3.30 Å
Mo ×1 at 0.6667 0.3333 0.4666; neighbours 6 Se at 2.52 Å
Mo ×1 at 0.0000 0.0000 0.2869; neighbours 6 S at 2.43 Å
W ×1 at 0.0000 0.0000 0.6532; neighbours 6 Se at 2.53 Å
Se ×1 at 0.6667 0.3333 0.7014; neighbours 3 W at 2.53 Å
Se ×1 at 0.0000 0.0000 0.4187; neighbours 3 Mo at 2.52 Å
Se ×1 at 0.0000 0.0000 0.5146; neighbours 3 Mo at 2.52 Å
Se ×1 at 0.6667 0.3333 0.6050; neighbours 3 W at 2.53 Å
S ×1 at 0.6667 0.3333 0.3308; neighbours 3 Mo at 2.43 Å
S ×1 at 0.6667 0.3333 0.2429; neighbours 3 Mo at 2.43 Å
Volume 325.5 Å³ per formula unit, formation energy −169 kcal/mol

---

MoW3Te2Se4S2
Space group P3m1 (No. 156), 12 atoms in the conventional cell
Cell: a = 3.301 Å, c = 35.795 Å
Te ×1 at 0.6667 0.3333 0.3338; neighbours 3 W at 2.69 Å, 6 Te at 3.30 Å
Te ×1 at 0.6667 0.3333 0.2280; neighbours 3 W at 2.69 Å, 6 Te at 3.30 Å
Mo ×1 at 0.6667 0.3333 0.0967; neighbours 6 S at 2.43 Å
W ×1 at 0.6667 0.3333 0.4721; neighbours 6 Se at 2.53 Å
W ×1 at 0.0000 0.0000 0.2809; neighbours 6 Te at 2.69 Å, 6 W at 3.30 Å
W ×1 at 0.0000 0.0000 0.6532; neighbours 6 Se at 2.53 Å
Se ×1 at 0.6667 0.3333 0.6997; neighbours 3 W at 2.53 Å
Se ×1 at 0.0000 0.0000 0.4255; neighbours 3 W at 2.53 Å
Se ×1 at 0.0000 0.0000 0.5185; neighbours 3 W at 2.53 Å
Se ×1 at 0.6667 0.3333 0.6068; neighbours 3 W at 2.53 Å
S ×1 at 0.0000 0.0000 0.0544; neighbours 3 Mo at 2.43 Å
S ×1 at 0.0000 0.0000 0.1391; neighbours 3 Mo at 2.44 Å
Volume 337.8 Å³ per formula unit, formation energy −146 kcal/mol

---

Mo3WTe2Se4S2
Space group P3m1 (No. 156), 12 atoms in the conventional cell
Cell: a = 3.296 Å, c = 34.987 Å
Te ×1 at 0.6667 0.3333 0.0394; neighbours 3 Mo at 2.68 Å, 6 Te at 3.30 Å
Te ×1 at 0.6667 0.3333 0.1473; neighbours 3 Mo at 2.68 Å, 6 Te at 3.30 Å
Mo ×1 at 0.3333 0.6667 0.0933; neighbours 6 Te at 2.68 Å, 6 Mo at 3.30 Å
Mo ×1 at 0.3333 0.6667 0.4716; neighbours 6 Se at 2.52 Å
Mo ×1 at 0.6667 0.3333 0.2878; neighbours 6 Se at 2.52 Å
W ×1 at 0.6667 0.3333 0.6502; neighbours 6 S at 2.44 Å
Se ×1 at 0.3333 0.6667 0.3353; neighbours 3 Mo at 2.52 Å
Se ×1 at 0.6667 0.3333 0.4242; neighbours 3 Mo at 2.52 Å
Se ×1 at 0.6667 0.3333 0.5190; neighbours 3 Mo at 2.52 Å
Se ×1 at 0.3333 0.6667 0.2404; neighbours 3 Mo at 2.52 Å
S ×1 at 0.3333 0.6667 0.6937; neighbours 3 W at 2.44 Å
S ×1 at 0.3333 0.6667 0.6066; neighbours 3 W at 2.44 Å
Volume 329.1 Å³ per formula unit, formation energy −173 kcal/mol

---

MoWTe2SeS
Space group P3m1 (No. 156), 12 atoms in the conventional cell
Cell: a = 3.359 Å, c = 36.730 Å
Te ×1 at 0.6667 0.3333 0.3277; neighbours 3 W at 2.69 Å
Te ×1 at 0.0000 0.0000 0.4206; neighbours 3 W at 2.69 Å
Te ×1 at 0.0000 0.0000 0.5224; neighbours 3 W at 2.69 Å
Te ×1 at 0.6667 0.3333 0.2259; neighbours 3 W at 2.69 Å
Mo ×1 at 0.6667 0.3333 0.0992; neighbours 6 S at 2.45 Å
Mo ×1 at 0.0000 0.0000 0.6555; neighbours 6 Se at 2.54 Å
W ×1 at 0.6667 0.3333 0.4715; neighbours 6 Te at 2.69 Å, 6 W at 3.36 Å
W ×1 at 0.0000 0.0000 0.2768; neighbours 6 Te at 2.69 Å, 6 W at 3.36 Å
Se ×1 at 0.6667 0.3333 0.7000; neighbours 3 Mo at 2.54 Å
Se ×1 at 0.6667 0.3333 0.6108; neighbours 3 Mo at 2.54 Å
S ×1 at 0.0000 0.0000 0.0584; neighbours 3 Mo at 2.45 Å
S ×1 at 0.0000 0.0000 0.1401; neighbours 3 Mo at 2.45 Å
Volume 179.4 Å³ per formula unit, formation energy −58 kcal/mol

---

# MoWTe2Se2 polymorphs (±0.9 kcal/mol)

A) P3m1, 214.1 Å³ per formula unit, relative energy 8.7 kcal/mol; a = 3.392 Å, c = 21.493 Å
   Te: 3 W at 2.70 Å
   Mo: 6 Se at 2.55 Å
   W: 6 Te at 2.70 Å, 6 W at 3.39 Å
   Se: 3 Mo at 2.55 Å

B) P3m1, 218.7 Å³ per formula unit, relative energy 3.4 kcal/mol; a = 3.386 Å, c = 22.025 Å
   Te: 3 Mo at 2.69 Å
   Mo: 6 Te at 2.69 Å, 6 Mo at 3.39 Å
   W: 6 Se at 2.55 Å
   Se: 3 W at 2.55 Å

C) P3m1, 180.8 Å³ per formula unit, relative energy 3.1 kcal/mol; a = 3.390 Å, c = 36.319 Å
   Te: 0 to 3 W at 2.70 Å, 0 to 3 Mo at 2.69 Å
   Mo: 0 to 6 Se at 2.55 Å, 0 to 6 Te at 2.69 Å, 0 to 6 Mo at 3.39 Å
   W: 0 to 6 Se at 2.55 Å, 0 to 6 Te at 2.70 Å, 0 to 6 W at 3.39 Å
   Se: 0 to 3 Mo at 2.55 Å, 0 to 3 W at 2.55 Å

D) P3m1, 134.6 Å³ per formula unit, relative energy 0.0 kcal/mol; a = 3.393 Å, c = 13.494 Å
   Te: 0 to 3 Mo at 2.70 Å, 0 to 3 W at 2.70 Å
   Mo: 3 Se at 2.54 Å, 3 Te at 2.70 Å
   W: 3 Se at 2.54 Å, 3 Te at 2.70 Å
   Se: 0 to 3 W at 2.54 Å, 0 to 3 Mo at 2.54 Å

---

# MoW2Te2Se2S2 polymorphs (±1.4 kcal/mol)

1) P3m1, 279.0 Å³ per formula unit, energy above the lowest 0.0 kcal/mol; a = 3.302 Å, c = 29.543 Å
   Te: 3 Mo at 2.68 Å, 6 Te at 3.30 Å
   Mo: 6 Te at 2.68 Å, 6 Mo at 3.30 Å
   W: 0 to 6 S at 2.44 Å, 0 to 6 Se at 2.53 Å
   Se: 3 W at 2.53 Å
   S: 3 W at 2.44 Å

2) P3m1, 272.5 Å³ per formula unit, energy above the lowest 6.1 kcal/mol; a = 3.305 Å, c = 28.815 Å
   Te: 3 W at 2.68 Å, 6 Te at 3.30 Å
   Mo: 6 Se at 2.53 Å
   W: 0 to 6 S at 2.44 Å, 0 to 6 Te at 2.68 Å, 0 to 6 W at 3.30 Å
   Se: 3 Mo at 2.53 Å
   S: 3 W at 2.44 Å

3) P3m1, 278.9 Å³ per formula unit, energy above the lowest 5.6 kcal/mol; a = 3.306 Å, c = 29.467 Å
   Te: 3 W at 2.69 Å, 6 Te at 3.31 Å
   Mo: 6 Se at 2.53 Å
   W: 0 to 6 S at 2.44 Å, 0 to 6 Te at 2.69 Å, 0 to 6 W at 3.31 Å
   Se: 3 Mo at 2.53 Å
   S: 3 W at 2.44 Å

4) P3m1, 269.3 Å³ per formula unit, energy above the lowest 10.3 kcal/mol; a = 3.311 Å, c = 28.354 Å
   Te: 3 W at 2.68 Å, 6 Te at 3.31 Å
   Mo: 6 S at 2.44 Å
   W: 0 to 6 Se at 2.53 Å, 0 to 6 Te at 2.68 Å, 0 to 6 W at 3.31 Å
   Se: 3 W at 2.53 Å
   S: 3 Mo at 2.44 Å

5) P3m1, 278.8 Å³ per formula unit, energy above the lowest 9.8 kcal/mol; a = 3.307 Å, c = 29.428 Å
   Te: 3 W at 2.69 Å, 6 Te at 3.31 Å
   Mo: 6 S at 2.44 Å
   W: 0 to 6 Se at 2.53 Å, 0 to 6 Te at 2.69 Å, 0 to 6 W at 3.31 Å
   Se: 3 W at 2.53 Å
   S: 3 Mo at 2.44 Å

6) P3m1, 263.4 Å³ per formula unit, energy above the lowest 6.5 kcal/mol; a = 3.305 Å, c = 27.835 Å
   Te: 3 W at 2.68 Å, 6 Te at 3.31 Å
   Mo: 6 Se at 2.53 Å
   W: 0 to 6 Te at 2.68 Å, 0 to 6 W at 3.31 Å, 0 to 6 S at 2.44 Å
   Se: 3 Mo at 2.53 Å
   S: 3 W at 2.44 Å

---

# Mixtures of solids and their lowest-energy products at 0 K

WTe2 + Ga2Te3: no products of lower energy found
ReO2 + 2 Ce2O3 → Re + 4 CeO2   -83 ± 6 kcal/mol
Tb2S3 + Pt: no products of lower energy found